JCo4B4, J = Gd, Dy, Ho, Tm and Lu, space group P4_2/nmc (No. 137) (calculated, from a machine-learned potential, ±5 kJ/mol per atom)

compound  a (Å)  c (Å)  volume per formula unit (Å³)  J–Co distance (Å)  energy of formation (kJ/mol)
GdCo4B4   5.018  7.002  88.1                          2.83               -385
DyCo4B4   5.000  6.967  87.1                          2.82               -402
HoCo4B4   4.994  6.956  86.7                          2.81               -405
TmCo4B4   4.983  6.933  86.1                          2.80               -408
LuCo4B4   4.975  6.918  85.6                          2.79               -416

---

L4Co3B6, L = Ce, Pr, Sm, Gd, Dy, Ho and Er, space group R-3m (No. 166) (±0.05 eV/atom)

- Ce4Co3B6: a 5.274 Å, c 22.628 Å, volume per formula unit 181.7 Å³, formation energy -0.404 eV/atom
- Pr4Co3B6: a 5.319 Å, c 22.582 Å, volume per formula unit 184.4 Å³, formation energy -0.381 eV/atom
- Sm4Co3B6: a 5.302 Å, c 22.237 Å, volume per formula unit 180.4 Å³, formation energy -0.402 eV/atom
- Gd4Co3B6: a 5.307 Å, c 22.150 Å, volume per formula unit 180.1 Å³, formation energy -0.387 eV/atom
- Dy4Co3B6: a 5.281 Å, c 21.879 Å, volume per formula unit 176.1 Å³, formation energy -0.423 eV/atom
- Ho4Co3B6: a 5.273 Å, c 21.801 Å, volume per formula unit 175.0 Å³, formation energy -0.431 eV/atom
- Er4Co3B6: a 5.268 Å, c 21.713 Å, volume per formula unit 174.0 Å³, formation energy -0.435 eV/atom

---

Polymorphs of CoBO3 (±7 meV/atom)

1) P-1, 58.5 Å³ per formula unit, relative energy 0 meV/atom; a = 4.789 Å, b = 5.207 Å, c = 5.444 Å, α = 88.4 °, β = 73.1 °, γ = 65.0 °
   Co (0.940, 0.652, 0.260): 5 O at 1.75–2.04 Å
   B (0.619, 0.296, 0.259): 3 O at 1.36 Å
   O (0.293, 0.415, 0.385): 1 B at 1.37 Å, 2 Co at 1.92–2.03 Å
   O (0.761, 0.453, 0.111): 1 B at 1.38 Å, 2 Co at 1.92–2.04 Å
   O (0.807, 0.022, 0.287): 1 B at 1.36 Å, 1 Co at 1.75 Å
2) P1, 54.4 Å³ per formula unit, relative energy 54 meV/atom; a = 2.923 Å, b = 4.571 Å, c = 4.620 Å, α = 62.7 °, β = 84.2 °, γ = 83.6 °
   Co (0.978, 0.213, 0.197): 5 O at 1.78–1.99 Å
   B (0.609, 0.570, 0.573): 3 O at 1.37 Å
   O (0.511, 0.887, 0.338): 1 B at 1.37 Å, 2 Co at 1.97 Å
   O (0.917, 0.362, 0.495): 1 B at 1.38 Å, 1 Co at 1.78 Å
   O (0.486, 0.468, 0.897): 1 B at 1.37 Å, 2 Co at 1.97–1.99 Å
3) C2/c, 55.7 Å³ per formula unit, relative energy 30 meV/atom; a = 5.186 Å, b = 8.776 Å, c = 9.787 Å, β = 90.6 °
   Co (0.338, 0.841, 0.124): 5 O at 1.77–2.03 Å
   B (0.332, 0.826, 0.624): 3 O at 1.36–1.38 Å
   O (0.307, 0.796, 0.327): 1 B at 1.38 Å, 2 Co at 1.94–2.03 Å
   O (0.425, 0.803, 0.926): 1 B at 1.38 Å, 2 Co at 1.92–2.01 Å
   O (0.228, 0.968, 0.624): 1 B at 1.36 Å, 1 Co at 1.77 Å

---

R3Co11B4, R = Pr, Nd, Sm, Gd, Tb, Dy, Ho, Er, Tm and Lu, space group P6/mmm (No. 191) (±5 kJ/mol per atom)

Pr3Co11B4: a 5.127 Å; c 9.713 Å; R–Co distance 2.89 Å; energy of formation -489 kJ/mol. Nd3Co11B4: a 5.115 Å; c 9.713 Å; R–Co distance 2.89 Å; energy of formation -496 kJ/mol. Sm3Co11B4: a 5.084 Å; c 9.712 Å; R–Co distance 2.88 Å; energy of formation -534 kJ/mol. Gd3Co11B4: a 5.061 Å; c 9.743 Å; R–Co distance 2.87 Å; energy of formation -550 kJ/mol. Tb3Co11B4: a 5.040 Å; c 9.740 Å; R–Co distance 2.86 Å; energy of formation -578 kJ/mol. Dy3Co11B4: a 5.027 Å; c 9.738 Å; R–Co distance 2.86 Å; energy of formation -593 kJ/mol. Ho3Co11B4: a 5.016 Å; c 9.739 Å; R–Co distance 2.86 Å; energy of formation -599 kJ/mol. Er3Co11B4: a 5.004 Å; c 9.740 Å; R–Co distance 2.85 Å; energy of formation -608 kJ/mol. Tm3Co11B4: a 4.998 Å; c 9.731 Å; R–Co distance 2.85 Å; energy of formation -610 kJ/mol. Lu3Co11B4: a 4.977 Å; c 9.756 Å; R–Co distance 2.85 Å; energy of formation -623 kJ/mol.

---

CoEB5O10, E = La, Nd, Sm and Ho, space group P2_1/c (No. 14) (±0.7 kcal/mol per atom)

- CoLaB5O10: a 8.751 Å, b 7.606 Å, c 12.596 Å, β 131.4 °, formation energy from the elements -1101 kcal/mol
- CoNdB5O10: a 8.644 Å, b 7.587 Å, c 12.434 Å, β 131.0 °, formation energy from the elements -1098 kcal/mol
- CoSmB5O10: a 8.599 Å, b 7.581 Å, c 12.365 Å, β 130.8 °, formation energy from the elements -1097 kcal/mol
- CoHoB5O10: a 8.472 Å, b 7.573 Å, c 12.182 Å, β 130.1 °, formation energy from the elements -1099 kcal/mol

---

Z3Co29B10Si4, Z = La, Pr, Nd, Sm, Gd and Tb, space group P4/nmm (No. 129) (±1.2 kcal/mol per atom)

| compound | a (Å) | c (Å) | volume per formula unit (Å³) | Z–Co distance (Å) | formation energy from the elements (kcal/mol) |
| --- | --- | --- | --- | --- | --- |
| La3Co29B10Si4 | 11.204 | 7.859 | 493.3 | 2.94 | -371 |
| Pr3Co29B10Si4 | 11.162 | 7.831 | 487.8 | 2.91 | -387 |
| Nd3Co29B10Si4 | 11.156 | 7.823 | 486.8 | 2.90 | -389 |
| Sm3Co29B10Si4 | 11.134 | 7.812 | 484.3 | 2.89 | -394 |
| Gd3Co29B10Si4 | 11.124 | 7.805 | 482.9 | 2.88 | -396 |
| Tb3Co29B10Si4 | 11.111 | 7.798 | 481.3 | 2.87 | -399 |

---

RCoB4, R = Tb, Dy, Ho and Lu, space group Pbam (No. 55) (±0.05 eV per atom)

- TbCoB4: a 5.894 Å, b 11.419 Å, c 3.383 Å, volume per formula unit 56.9 Å³, energy of formation -3.68 eV per formula unit
- DyCoB4: a 5.881 Å, b 11.391 Å, c 3.366 Å, volume per formula unit 56.4 Å³, energy of formation -3.79 eV per formula unit
- HoCoB4: a 5.869 Å, b 11.368 Å, c 3.352 Å, volume per formula unit 55.9 Å³, energy of formation -3.86 eV per formula unit
- LuCoB4: a 5.826 Å, b 11.279 Å, c 3.316 Å, volume per formula unit 54.5 Å³, energy of formation -3.92 eV per formula unit

---

ACo3B2, A = Sm, Gd, Tb, Dy, Ho, Er, Tm, Yb and Lu, space group P6/mmm (No. 191)

compound  a (Å)  c (Å)  A–B distance (Å)  energy of formation (eV per formula unit)
SmCo3B2   5.064  2.989  2.92              -2.51
GdCo3B2   5.035  3.008  2.91              -2.57
TbCo3B2   5.016  3.004  2.90              -2.70
DyCo3B2   5.003  3.003  2.89              -2.77
HoCo3B2   4.991  3.004  2.88              -2.81
ErCo3B2   4.979  3.005  2.87              -2.85
TmCo3B2   4.973  3.000  2.87              -2.88
YbCo3B2   4.972  2.992  2.87              -2.22
LuCo3B2   4.951  3.010  2.86              -2.98

---

Crystal structures (±0.07 eV per atom)

Co2B
Space group I4/mcm (No. 140), 12 atoms in the conventional cell
Cell: a = 4.954 Å, c = 4.223 Å
Co ×8 at 0.1674 0.6674 0.0000; neighbours 4 B at 2.13 Å, 11 Co at 2.35–2.68 Å
B ×4 at 0.0000 0.0000 0.7500; neighbours 8 Co at 2.13 Å
Volume 25.9 Å³ per formula unit, formation energy -0.63 eV per formula unit

---

IrNb3Se8
Space group Cc (No. 9), 48 atoms in the conventional cell
Cell: a = 11.968 Å, b = 6.885 Å, c = 13.695 Å, β = 114.97 °
Nb ×4 at 0.1140 0.1326 0.0004; neighbours 6 Se at 2.54–2.63 Å
Nb ×4 at 0.8730 0.9066 0.9969; neighbours 6 Se at 2.51–2.68 Å
Nb ×4 at 0.1083 0.6067 0.0024; neighbours 6 Se at 2.51–2.69 Å
Ir ×4 at 0.3981 0.1512 0.4994; neighbours 6 Se at 2.53 Å
Se ×4 at 0.8942 0.1181 0.8540; neighbours 1 Ir at 2.53 Å, 2 Nb at 2.54 Å
Se ×4 at 0.3539 0.8955 0.6108; neighbours 1 Ir at 2.53 Å, 2 Nb at 2.63–2.67 Å
Se ×4 at 0.6371 0.8801 0.8672; neighbours 3 Nb at 2.55–2.63 Å
Se ×4 at 0.8862 0.6186 0.8704; neighbours 2 Nb at 2.51–2.68 Å, 1 Ir at 2.53 Å
Se ×4 at 0.6678 0.6310 0.3894; neighbours 1 Ir at 2.53 Å, 2 Nb at 2.62–2.66 Å
Se ×4 at 0.6155 0.1333 0.6448; neighbours 1 Ir at 2.53 Å, 2 Nb at 2.53–2.54 Å
Se ×4 at 0.3509 0.3610 0.6288; neighbours 2 Nb at 2.51–2.69 Å, 1 Ir at 2.53 Å
Se ×4 at 0.5977 0.6217 0.6336; neighbours 3 Nb at 2.55–2.63 Å
Volume 255.7 Å³ per formula unit, formation energy -9.59 eV per formula unit

---

U16N25
Space group R3 (No. 146), 123 atoms in the conventional cell
Cell: a = 15.099 Å, c = 9.209 Å
U ×9 at 0.0069 0.2414 0.0170; neighbours 6 N at 2.22–2.35 Å
U ×9 at 0.9108 0.5682 0.3180; neighbours 6 N at 2.25–2.33 Å
U ×3 at 0.6667 0.3333 0.3102; neighbours 7 N at 2.29–2.37 Å
U ×9 at 0.2334 0.4896 0.0151; neighbours 6 N at 2.24–2.32 Å
U ×9 at 0.1709 0.5975 0.3220; neighbours 7 N at 2.23–2.44 Å
U ×9 at 0.1643 0.8344 0.3351; neighbours 6 N at 2.19–2.30 Å
N ×9 at 0.2528 0.7438 0.7704; neighbours 4 U at 2.28–2.37 Å
N ×9 at 0.9952 0.4815 0.2461; neighbours 4 U at 2.26–2.44 Å
N ×9 at 1.0000 0.2645 0.2640; neighbours 4 U at 2.26–2.31 Å
N ×9 at 0.1726 0.5996 0.0668; neighbours 4 U at 2.24–2.35 Å
N ×9 at 0.9343 0.5969 0.0724; neighbours 4 U at 2.24–2.42 Å
N ×9 at 0.1445 0.8210 0.0915; neighbours 4 U at 2.25–2.35 Å
N ×9 at 0.9289 0.1078 0.5949; neighbours 4 U at 2.19–2.38 Å
N ×9 at 0.1652 0.5794 0.5627; neighbours 4 U at 2.22–2.32 Å
N ×3 at 0.0000 0.0000 0.7286; neighbours 4 U at 2.24–2.29 Å
Volume 606.0 Å³ per formula unit, formation energy -62.07 eV per formula unit

---

Li2Sm2Si3
Space group Cmcm (No. 63), 28 atoms in the conventional cell
Cell: a = 4.312 Å, b = 18.222 Å, c = 6.716 Å
Li ×8 at 0.0000 0.6889 0.0605; neighbours 4 Si at 2.54–2.67 Å, 1 Li at 2.55 Å, 5 Sm at 3.05–3.53 Å
Sm ×4 at 0.0000 0.9478 0.7500; neighbours 9 Si at 3.05–3.18 Å, 4 Li at 3.53 Å, 7 Sm at 3.83–4.31 Å
Sm ×4 at 0.5000 0.6582 0.7500; neighbours 6 Li at 3.05 Å, 8 Si at 3.06–3.54 Å, 5 Sm at 3.83–4.31 Å
Si ×8 at 0.0000 0.5586 0.5738; neighbours 2 Si at 2.35 Å, 1 Li at 2.54 Å, 6 Sm at 3.06–3.18 Å
Si ×4 at 0.0000 0.7802 0.7500; neighbours 6 Li at 2.57–2.67 Å, 5 Sm at 3.05–3.54 Å
Volume 131.9 Å³ per formula unit, formation energy -4.55 eV per formula unit

---

Polymorphs of Mg6CoBO8 (±2 kcal/mol)

A) Amm2, 145.3 Å³ per formula unit, relative energy 0.0 kcal/mol; a = 8.022 Å, b = 5.988 Å, c = 6.047 Å
   Mg: 6 O at 1.99–2.34 Å
   Co: 4 O at 2.12 Å
   B: 4 O at 1.47–1.54 Å
   O: 0 to 1 B at 1.47–1.54 Å, 4 to 6 Mg at 1.99–2.34 Å, 0 to 2 Co at 2.12 Å
B) Cm, 150.2 Å³ per formula unit, relative energy 1.6 kcal/mol; a = 5.895 Å, b = 5.937 Å, c = 8.590 Å, β = 92.3 °
   Mg: 6 O at 1.94–2.58 Å
   Co: 6 O at 2.07–2.23 Å
   B: 3 O at 1.36–1.45 Å
   O: 2 to 6 Mg at 1.94–2.58 Å, 0 to 2 Co at 2.07–2.23 Å, 0 to 1 B at 1.36–1.45 Å